Relaxed crystal structures (calculated, ±0.03 eV per atom)

### NaAlSiGeS2O12
Space group Cc (No. 9), 216 atoms in the conventional cell
Cell: a = 14.157 Å, b = 8.156 Å, c = 21.674 Å, β = 90.81 °
Na ×4 at 0.0311 0.9388 0.4996; neighbours 7 O at 2.24–3.00 Å
Na ×4 at 0.1626 0.4791 0.8357; neighbours 6 O at 2.23–2.70 Å
Na ×4 at 0.3502 0.9987 0.1697; neighbours 6 O at 2.28–2.67 Å
Al ×4 at 0.4945 0.5047 0.6422; neighbours 6 O at 1.74–2.01 Å
Al ×4 at 0.1589 0.4721 0.9794; neighbours 6 O at 1.74–2.00 Å
Al ×4 at 0.3388 0.0097 0.3146; neighbours 6 O at 1.73–2.04 Å
Si ×4 at 0.4985 0.2150 0.2496; neighbours 4 O at 1.57–1.64 Å
Si ×4 at 0.0158 0.6504 0.5801; neighbours 4 O at 1.58–1.65 Å
Si ×4 at 0.1949 0.1337 0.9138; neighbours 4 O at 1.57–1.66 Å
Ge ×4 at 0.0090 0.9983 0.3495; neighbours 6 O at 1.73–2.02 Å
Ge ×4 at 0.1551 0.4972 0.6883; neighbours 6 O at 1.72–2.03 Å
Ge ×4 at 0.3301 0.9945 0.0204; neighbours 6 O at 1.72–2.11 Å
S ×4 at 0.3577 0.6386 0.2498; neighbours 4 O at 1.45–1.49 Å
S ×4 at 0.1445 0.1443 0.2449; neighbours 4 O at 1.44–1.49 Å
S ×4 at 0.1652 0.2216 0.5852; neighbours 4 O at 1.44–1.48 Å
S ×4 at 0.3043 0.6500 0.5854; neighbours 4 O at 1.45–1.48 Å
S ×4 at 0.3351 0.7039 0.9182; neighbours 4 O at 1.45–1.49 Å
S ×4 at 0.4755 0.1401 0.9144; neighbours 4 O at 1.46 Å
O ×4 at 0.0311 0.8159 0.3114; neighbours 1 Si at 1.63 Å, 1 Ge at 1.73 Å
O ×4 at 0.3954 0.5337 0.3004; neighbours 1 S at 1.49 Å, 1 Ge at 1.94 Å
O ×4 at 0.0759 0.1497 0.2966; neighbours 1 S at 1.49 Å, 1 Ge at 1.94 Å
O ×4 at 0.4962 0.6762 0.6896; neighbours 1 Si at 1.57 Å, 1 Al at 1.74 Å
O ×4 at 0.0994 0.9008 0.6873; neighbours 1 S at 1.44 Å, 1 Al at 1.96 Å
O ×4 at 0.4034 0.3922 0.6917; neighbours 1 S at 1.45 Å, 1 Al at 1.92 Å
O ×4 at 0.1742 0.2934 0.6479; neighbours 1 S at 1.48 Å, 1 Ge at 1.90 Å
O ×4 at 0.0676 0.5754 0.6405; neighbours 1 Si at 1.61 Å, 1 Ge at 1.72 Å
O ×4 at 0.2601 0.5821 0.6412; neighbours 1 S at 1.48 Å, 1 Ge at 1.94 Å
O ×4 at 0.1436 0.6584 0.0384; neighbours 1 S at 1.44 Å, 1 Al at 2.00 Å
O ×4 at 0.2658 0.4199 0.0288; neighbours 1 S at 1.45 Å, 1 Al at 1.89 Å
O ×4 at 0.0745 0.3586 0.0186; neighbours 1 Si at 1.58 Å, 1 Al at 1.74 Å, 1 Na at 2.54 Å
O ×4 at 0.3642 0.8133 0.9701; neighbours 1 S at 1.49 Å, 1 Ge at 1.90 Å
O ×4 at 0.2300 0.0543 0.9805; neighbours 1 Si at 1.65 Å, 1 Ge at 1.72 Å, 1 Na at 2.85 Å
O ×4 at 0.4166 0.1320 0.9698; neighbours 1 S at 1.47 Å, 1 Ge at 2.00 Å
O ×4 at 0.3129 0.2085 0.3616; neighbours 1 S at 1.45 Å, 1 Al at 1.95 Å
O ×4 at 0.4484 0.9788 0.3668; neighbours 1 S at 1.46 Å, 1 Al at 1.92 Å
O ×4 at 0.2688 0.8906 0.3614; neighbours 1 Si at 1.57 Å, 1 Al at 1.73 Å
O ×4 at 0.4189 0.4021 0.4113; neighbours 1 S at 1.48 Å, 1 Ge at 2.02 Å, 1 Na at 2.49 Å
O ×4 at 0.4629 0.6921 0.3910; neighbours 1 S at 1.47 Å, 1 Ge at 1.94 Å
O ×4 at 0.0987 0.9801 0.4059; neighbours 1 Si at 1.66 Å, 1 Ge at 1.76 Å, 1 Na at 2.28 Å
O ×4 at 0.0931 0.0943 0.5854; neighbours 1 S at 1.46 Å, 1 Al at 2.01 Å, 1 Na at 2.41 Å
O ×4 at 0.4875 0.3365 0.5910; neighbours 1 Si at 1.59 Å, 1 Al at 1.77 Å, 1 Na at 2.24 Å
O ×4 at 0.4046 0.6133 0.5877; neighbours 1 S at 1.45 Å, 1 Al at 1.94 Å, 1 Na at 3.00 Å
O ×4 at 0.0826 0.4231 0.7468; neighbours 1 Si at 1.64 Å, 1 Ge at 1.75 Å, 1 Na at 2.27 Å
O ×4 at 0.1816 0.6855 0.7410; neighbours 1 S at 1.49 Å, 1 Ge at 1.95 Å, 1 Na at 2.67 Å
O ×4 at 0.2568 0.4054 0.7456; neighbours 1 S at 1.47 Å, 1 Ge at 2.03 Å, 1 Na at 2.46 Å
O ×4 at 0.2527 0.6097 0.9345; neighbours 1 S at 1.45 Å, 1 Al at 2.00 Å, 1 Na at 2.70 Å
O ×4 at 0.1734 0.3248 0.9204; neighbours 1 Si at 1.59 Å, 1 Al at 1.77 Å, 1 Na at 2.23 Å
O ×4 at 0.0750 0.6111 0.9292; neighbours 1 S at 1.46 Å, 1 Al at 1.96 Å, 1 Na at 2.62 Å
O ×4 at 0.2597 0.8519 0.0760; neighbours 1 S at 1.48 Å, 1 Ge at 1.96 Å, 1 Na at 2.67 Å
O ×4 at 0.2895 0.1710 0.0861; neighbours 1 S at 1.48 Å, 1 Ge at 2.11 Å, 1 Na at 2.44 Å
O ×4 at 0.4213 0.9670 0.0740; neighbours 1 Si at 1.65 Å, 1 Ge at 1.74 Å, 1 Na at 2.33 Å
O ×4 at 0.4001 0.1222 0.2587; neighbours 1 Si at 1.60 Å, 1 Al at 1.76 Å, 1 Na at 2.28 Å
O ×4 at 0.3689 0.8123 0.2635; neighbours 1 S at 1.46 Å, 1 Al at 2.00 Å, 1 Na at 2.55 Å
O ×4 at 0.2231 0.0354 0.2582; neighbours 1 S at 1.45 Å, 1 Al at 2.04 Å, 1 Na at 2.67 Å
Volume 208.5 Å³ per formula unit, formation energy -39.15 eV per formula unit

---

### Na6Al4Si5Ge4S7O48
Space group P1 (No. 1), 222 atoms in the conventional cell
Cell: a = 8.506 Å, b = 14.173 Å, c = 21.620 Å, α = 90.95 °, β = 90.40 °, γ = 90.62 °
Na: neighbours 6 to 9 O at 2.21–3.02 Å
Al: neighbours 4 to 6 O at 1.70–2.14 Å
Si: neighbours 4 O at 1.57–1.67 Å
Ge: neighbours 4 to 6 O at 1.71–2.19 Å
S: neighbours 4 O at 1.41–1.52 Å
O: neighbours 0 to 1 S at 1.41–1.52 Å, 0 to 1 Al at 1.70–2.14 Å, 0 to 3 Na at 2.21–3.02 Å, 0 to 1 Ge at 1.71–2.19 Å, 0 to 1 Si at 1.57–1.67 Å
Volume 868.6 Å³ per formula unit, formation energy -167.34 eV per formula unit

---

### Na8Al2Si5Ge2SO24
Space group P1 (No. 1), 126 atoms in the conventional cell
Cell: a = 8.668 Å, b = 8.675 Å, c = 21.107 Å, α = 90.81 °, β = 90.24 °, γ = 119.84 °
Na: neighbours 6 to 8 O at 2.27–3.04 Å
Al: neighbours 5 to 6 O at 1.76–2.32 Å
Si: neighbours 4 O at 1.59–1.66 Å
Ge: neighbours 5 to 6 O at 1.76–2.13 Å
S: neighbours 4 O at 1.45–1.48 Å
O: neighbours 0 to 1 Si at 1.59–1.66 Å, 0 to 1 Al at 1.76–2.32 Å, 1 to 3 Na at 2.27–3.04 Å, 0 to 1 Ge at 1.76–2.13 Å, 0 to 1 S at 1.45–1.48 Å
Volume 458.8 Å³ per formula unit, formation energy -109.59 eV per formula unit